# Relaxed crystal structures (computed, machine-learned potential, ±0.05 eV per atom)

DyAu2In
Space group Fm-3m (No. 225), 16 atoms in the conventional cell
Cell: a = 6.859 Å
Dy ×4 at 0.0000 0.0000 0.5000; neighbours 8 Au at 2.97 Å, 6 In at 3.43 Å
In ×4 at 0.0000 0.0000 0.0000; neighbours 8 Au at 2.97 Å, 6 Dy at 3.43 Å
Au ×8 at 0.2500 0.2500 0.7500; neighbours 4 Dy at 2.97 Å, 4 In at 2.97 Å
Volume 80.7 Å³ per formula unit, formation energy -2.95 eV per formula unit
Same arrangement of atoms: TmLuTl2, Li2TlBi, NaYTl2, EuHg2Bi

Dy2IrAu
Space group Fm-3m (No. 225), 16 atoms in the conventional cell
Cell: a = 6.931 Å
Dy ×8 at 0.7500 0.7500 0.7500; neighbours 4 Au at 3.00 Å, 4 Ir at 3.00 Å, 6 Dy at 3.47 Å
Ir ×4 at 0.0000 0.0000 0.0000; neighbours 8 Dy at 3.00 Å
Au ×4 at 0.5000 0.5000 0.5000; neighbours 8 Dy at 3.00 Å
Volume 83.2 Å³ per formula unit, formation energy -3.24 eV per formula unit
Same arrangement of atoms: Nd2CdTl, Ca2MgCd, Ho2ZnAl, Tm2RuAl

MgDyAu
Space group P-62m (No. 189), 9 atoms in the conventional cell
Cell: a = 7.490 Å, c = 4.087 Å
Dy ×3 at 0.5882 0.0000 0.0000; neighbours 5 Au at 3.05–3.08 Å, 6 Mg at 3.27–3.38 Å, 6 Dy at 3.92–4.09 Å
Mg ×3 at 0.2469 0.0000 0.5000; neighbours 4 Au at 2.76–2.88 Å, 2 Mg at 3.20 Å, 6 Dy at 3.27–3.38 Å
Au ×2 at 0.3333 0.6667 0.5000; neighbours 3 Mg at 2.88 Å, 6 Dy at 3.05 Å
Au ×1 at 0.0000 0.0000 0.0000; neighbours 6 Mg at 2.76 Å, 3 Dy at 3.08 Å
Volume 66.2 Å³ per formula unit, formation energy -2.01 eV per formula unit
Same arrangement of atoms: LuNiAl, DyAuIn, NdPtIn, CePdCd

DyAuPb
Space group F-43m (No. 216), 12 atoms in the conventional cell
Cell: a = 6.692 Å
Dy ×4 at 0.2500 0.2500 0.2500; neighbours 4 Au at 2.90 Å, 6 Pb at 3.35 Å, 12 Dy at 4.73 Å
Pb ×4 at 0.7500 0.7500 0.7500; neighbours 4 Au at 2.90 Å, 6 Dy at 3.35 Å
Au ×4 at 0.5000 0.0000 0.5000; neighbours 4 Dy at 2.90 Å, 4 Pb at 2.90 Å
Volume 74.9 Å³ per formula unit, formation energy -2.31 eV per formula unit
Same arrangement of atoms: HfNiSn, YHgB, TmNiSb, ErPdBi

Dy5Au2Sb
Space group C2/c (No. 15), 32 atoms in the conventional cell
Cell: a = 16.488 Å, b = 7.639 Å, c = 6.830 Å, β = 92.35 °
Dy ×8 at 0.4148 0.9485 0.8996; neighbours 2 Au at 2.99–3.05 Å, 2 Sb at 3.10–3.25 Å, 10 Dy at 3.17–4.42 Å
Dy ×8 at 0.6086 0.5914 0.9054; neighbours 3 Au at 3.02–3.75 Å, 2 Sb at 3.12–3.17 Å, 11 Dy at 3.44–4.76 Å
Dy ×4 at 0.7500 0.7500 0.5000; neighbours 4 Au at 2.86–2.89 Å, 10 Dy at 3.21–4.76 Å
Sb ×4 at 0.5000 0.7178 0.2500; neighbours 8 Dy at 3.10–3.25 Å
Au ×8 at 0.2743 0.1065 0.1161; neighbours 1 Au at 2.80 Å, 7 Dy at 2.86–3.75 Å
Volume 214.9 Å³ per formula unit, formation energy -4.49 eV per formula unit

Dy3Au3Sb4
Space group I-43d (No. 220), 40 atoms in the conventional cell
Cell: a = 9.780 Å
Dy ×12 at 0.5000 0.7500 0.3750; neighbours 4 Au at 2.99 Å, 8 Sb at 3.34–3.43 Å, 8 Dy at 4.57 Å
Sb ×16 at 0.6624 0.6624 0.6624; neighbours 3 Au at 2.75 Å, 6 Dy at 3.34–3.43 Å
Au ×12 at 0.0000 0.2500 0.3750; neighbours 4 Sb at 2.75 Å, 4 Dy at 2.99 Å
Volume 233.8 Å³ per formula unit, formation energy -9.26 eV per formula unit
Same arrangement of atoms: U3Cu3Sn4, Sm3Au3Sb4, U3Rh3Sb4, Pr3Pt3Sb4

DyAu2Si2
Space group I4/mmm (No. 139), 10 atoms in the conventional cell
Cell: a = 4.214 Å, c = 10.103 Å
Dy ×2 at 0.0000 0.0000 0.0000; neighbours 8 Si at 3.19 Å, 8 Au at 3.29 Å, 4 Dy at 4.21 Å
Si ×4 at 0.0000 0.0000 0.6127; neighbours 1 Si at 2.28 Å, 4 Au at 2.52 Å, 4 Dy at 3.19 Å
Au ×4 at 0.5000 0.0000 0.7500; neighbours 4 Si at 2.52 Å, 4 Au at 2.98 Å, 4 Dy at 3.29 Å
Volume 89.7 Å³ per formula unit, formation energy -2.75 eV per formula unit
Same arrangement of atoms: EuAg2Ge2, NpCu2Ge2, DyPd2Si2

DyAu2Sn
Space group Fm-3m (No. 225), 16 atoms in the conventional cell
Cell: a = 6.909 Å
Dy ×4 at 0.5000 0.5000 0.5000; neighbours 8 Au at 2.99 Å, 6 Sn at 3.45 Å
Sn ×4 at 0.0000 0.5000 0.5000; neighbours 8 Au at 2.99 Å, 6 Dy at 3.45 Å
Au ×8 at 0.2500 0.2500 0.2500; neighbours 4 Sn at 2.99 Å, 4 Dy at 2.99 Å
Volume 82.5 Å³ per formula unit, formation energy -2.73 eV per formula unit
Same arrangement of atoms: YbYHg2, YErAl2, SmDyHg2, Li2CaTl

# Relaxed crystal structures (±1.2 kcal/mol per atom)

Dy2Au2Sn
Space group P4_2/mnm (No. 136), 20 atoms in the conventional cell
Cell: a = 7.780 Å, c = 7.440 Å
Dy ×4 at 0.3432 0.6568 0.5000; neighbours 6 Au at 2.89–3.05 Å, 7 Dy at 3.45–4.30 Å, 4 Sn at 3.48 Å
Dy ×4 at 0.1864 0.1864 0.5000; neighbours 6 Au at 2.93–2.97 Å, 4 Sn at 3.39 Å, 7 Dy at 3.73–4.30 Å
Sn ×4 at 0.0000 0.5000 0.2500; neighbours 4 Au at 3.07 Å, 8 Dy at 3.39–3.48 Å
Au ×8 at 0.1269 0.8731 0.2808; neighbours 2 Au at 2.79–3.26 Å, 6 Dy at 2.89–3.05 Å, 2 Sn at 3.07 Å
Volume 112.6 Å³ per formula unit, formation energy -101 kcal/mol

Dy2Au2Sn
Space group P4/mbm (No. 127), 10 atoms in the conventional cell
Cell: a = 7.737 Å, c = 3.792 Å
Dy ×4 at 0.8294 0.3294 0.5000; neighbours 6 Au at 2.91–3.00 Å, 4 Sn at 3.44 Å, 7 Dy at 3.73–4.06 Å
Sn ×2 at 0.0000 0.0000 0.0000; neighbours 4 Au at 3.05 Å, 8 Dy at 3.44 Å
Au ×4 at 0.6275 0.1275 0.0000; neighbours 1 Au at 2.79 Å, 6 Dy at 2.91–3.00 Å, 2 Sn at 3.05 Å
Volume 113.5 Å³ per formula unit, formation energy -100 kcal/mol

ErAu
Space group Pm-3m (No. 221), 2 atoms in the conventional cell
Cell: a = 3.516 Å
Er ×1 at 0.5000 0.5000 0.5000; neighbours 8 Au at 3.05 Å, 6 Er at 3.52 Å
Au ×1 at 0.0000 0.0000 0.0000; neighbours 8 Er at 3.05 Å
Volume 43.5 Å³ per formula unit, formation energy -39 kcal/mol

Er2Au
Space group Pnma (No. 62), 12 atoms in the conventional cell
Cell: a = 6.951 Å, b = 4.834 Å, c = 8.792 Å
Er ×4 at 0.8475 0.2500 0.9214; neighbours 4 Au at 2.86–2.98 Å, 10 Er at 3.40–4.60 Å
Er ×4 at 0.4842 0.2500 0.1797; neighbours 5 Au at 2.92–3.52 Å, 10 Er at 3.40–3.98 Å
Au ×4 at 0.2585 0.2500 0.8990; neighbours 9 Er at 2.86–3.52 Å
Volume 73.8 Å³ per formula unit, formation energy -44 kcal/mol

ErAu2
Space group I4/mmm (No. 139), 6 atoms in the conventional cell
Cell: a = 3.643 Å, c = 8.896 Å
Er ×2 at 0.0000 0.0000 0.0000; neighbours 10 Au at 2.97 Å, 4 Er at 3.64 Å
Au ×4 at 0.5000 0.5000 0.1664; neighbours 5 Au at 2.96 Å, 5 Er at 2.97 Å
Volume 59.0 Å³ per formula unit, formation energy -59 kcal/mol

Er2Au5F21
Space group P-1 (No. 2), 56 atoms in the conventional cell
Cell: a = 7.802 Å, b = 8.931 Å, c = 11.755 Å, α = 89.10 °, β = 87.48 °, γ = 87.48 °
Er ×2 at 0.6778 0.3124 0.4955; neighbours 9 F at 2.13–2.47 Å
Er ×2 at 0.6656 0.1842 0.9972; neighbours 9 F at 2.13–2.38 Å
Au ×2 at 0.1826 0.2786 0.5966; neighbours 4 F at 1.89–1.95 Å
Au ×2 at 0.5585 0.5082 0.7886; neighbours 4 F at 1.91 Å
Au ×2 at 0.8371 0.7754 0.0941; neighbours 4 F at 1.89–1.94 Å
Au ×2 at 0.4397 0.0189 0.2993; neighbours 4 F at 1.91 Å
Au ×2 at 0.0260 0.2515 0.2399; neighbours 4 F at 1.89–1.94 Å
F ×2 at 0.6988 0.4150 0.6696; neighbours 1 Au at 1.92 Å, 1 Er at 2.27 Å
F ×2 at 0.8739 0.2461 0.1136; neighbours 1 Au at 1.94 Å, 1 Er at 2.26 Å
F ×2 at 0.7046 0.4003 0.8914; neighbours 1 Au at 1.92 Å, 1 Er at 2.30 Å
F ×2 at 0.1415 0.4092 0.8253; neighbours 1 Au at 1.89 Å
F ×2 at 0.6462 0.1085 0.8121; neighbours 1 Au at 1.91 Å, 1 Er at 2.30 Å
F ×1 at 0.5000 0.0000 0.0000; neighbours 2 Er at 2.13 Å
F ×2 at 0.5091 0.1420 0.4201; neighbours 1 Au at 1.92 Å, 1 Er at 2.27 Å
F ×2 at 0.9433 0.2687 0.5682; neighbours 1 Au at 1.92 Å, 1 Er at 2.29 Å
F ×1 at 0.5000 0.5000 0.5000; neighbours 2 Er at 2.13 Å
F ×2 at 0.1853 0.2565 0.3562; neighbours 1 Au at 1.89 Å
F ×2 at 0.8467 0.2143 0.3539; neighbours 1 Au at 1.93 Å, 1 Er at 2.24 Å
F ×2 at 0.8336 0.5104 0.4475; neighbours 1 Au at 1.95 Å, 1 Er at 2.24 Å
F ×2 at 0.7036 0.0838 0.5914; neighbours 1 Au at 1.92 Å, 1 Er at 2.32 Å
F ×2 at 0.1900 0.0779 0.6489; neighbours 1 Au at 1.89 Å
F ×2 at 0.5754 0.7252 0.3755; neighbours 1 Au at 1.93 Å, 1 Er at 2.47 Å
F ×2 at 0.5931 0.3867 0.3109; neighbours 1 Au at 1.91 Å, 1 Er at 2.37 Å
F ×2 at 0.4310 0.6039 0.9116; neighbours 1 Au at 1.91 Å, 1 Er at 2.27 Å
F ×2 at 0.1764 0.0314 0.9831; neighbours 1 Au at 1.94 Å, 1 Er at 2.25 Å
F ×2 at 0.4178 0.8786 0.8116; neighbours 1 Au at 1.92 Å, 1 Er at 2.38 Å
F ×2 at 0.9267 0.1875 0.8862; neighbours 1 Au at 1.91 Å, 1 Er at 2.37 Å
F ×2 at 0.4012 0.2663 0.9235; neighbours 1 Au at 1.93 Å, 1 Er at 2.36 Å
F ×2 at 0.7894 0.7175 0.8666; neighbours 1 Au at 1.89 Å
Volume 408.7 Å³ per formula unit, formation energy -1281 kcal/mol